K2EI5, E = La, Ce, Pr and Nd, space group Pnma (No. 62) (computed, from a machine-learned potential, ±0.03 eV per atom)

compound  a (Å)   b (Å)  c (Å)  volume per formula unit (Å³)  E–I distance (Å)  formation energy from the elements (eV per formula unit)
K2LaI5    14.221  9.783  9.036  314.3                         3.20              -13.91
K2CeI5    14.181  9.768  8.994  311.5                         3.18              -13.76
K2PrI5    14.124  9.740  8.995  309.3                         3.16              -13.60
K2NdI5    14.129  9.720  8.969  307.9                         3.14              -13.57

Reaction energies between solids at 0 K

2 KI + BaBr2 ⟶ 2 KBr + BaI2
Formation energies (kcal/mol): KI −78.6; BaBr2 −178.6; KBr −92.5; BaI2 −145.8.
ΔE = 2×(−92.5) + 1×(−145.8) − 2×(−78.6) − 1×(−178.6) ≈ 5 ± 1.2 kcal/mol

2 MgO + ZrSe2 ⟶ 2 MgSe + ZrO2
Formation energies (kcal/mol): MgO −144.29; ZrSe2 −105.23; MgSe −70.21; ZrO2 −262.86.
ΔE = 2×(−70.21) + 1×(−262.86) − 2×(−144.29) − 1×(−105.23) ≈ −9 ± 5 kcal/mol

3 Cs2Se + 2 AlF3 ⟶ 6 CsF + Al2Se3
Formation energies (kcal/mol): Cs2Se −89.37; AlF3 −362.11; CsF −132.72; Al2Se3 −121.53.
ΔE = 6×(−132.72) + 1×(−121.53) − 3×(−89.37) − 2×(−362.11) ≈ 74 ± 12 kcal/mol

3 SrF2 + 2 ScCl3 ⟶ 3 SrCl2 + 2 ScF3
Formation energies (kcal/mol): SrF2 −294.4; ScCl3 −227.3; SrCl2 −200.2; ScF3 −395.0.
ΔE = 3×(−200.2) + 2×(−395.0) − 3×(−294.4) − 2×(−227.3) ≈ −53 ± 3 kcal/mol

3 K2Se + 2 LuCl3 ⟶ 6 KCl + Lu2Se3
Formation energies (kcal/mol): K2Se −88.5878; LuCl3 −227.8244; KCl −104.4214; Lu2Se3 −244.3876.
ΔE = 6×(−104.4214) + 1×(−244.3876) − 3×(−88.5878) − 2×(−227.8244) ≈ −150 ± 12 kcal/mol

3 Rb2Te + 2 GaCl3 ⟶ 6 RbCl + Ga2Te3
Formation energies (kcal/mol): Rb2Te −81.1; GaCl3 −124.8; RbCl −104.2; Ga2Te3 −47.1.
ΔE = 6×(−104.2) + 1×(−47.1) − 3×(−81.1) − 2×(−124.8) ≈ −179 ± 12 kcal/mol

3 BeI2 + Sc2O3 ⟶ 3 BeO + 2 ScI3
Formation energies (kcal/mol): BeI2 −50.20; Sc2O3 −459.49; BeO −145.97; ScI3 −119.81.
ΔE = 3×(−145.97) + 2×(−119.81) − 3×(−50.20) − 1×(−459.49) ≈ −67 ± 5 kcal/mol

2 NaBr + BeI2 ⟶ 2 NaI + BeBr2
Formation energies (kcal/mol): NaBr −85; BeI2 −50; NaI −69; BeBr2 −85.
ΔE = 2×(−69) + 1×(−85) − 2×(−85) − 1×(−50) = −3 ± 1.2 kcal/mol

Crystal structures (±0.7 kcal/mol per atom)

### KI2O6
Space group Cc (No. 9), 108 atoms in the conventional cell
Cell: a = 11.474 Å, b = 7.877 Å, c = 20.544 Å, β = 105.03 °
K ×4; neighbours 8 O at 2.65–3.38 Å
K ×4; neighbours 8 O at 2.69–3.10 Å
K ×4; neighbours 8 O at 2.72–3.01 Å
I ×4; neighbours 4 O at 1.79–2.24 Å
I ×4; neighbours 4 O at 1.80–2.39 Å
I ×4; neighbours 3 O at 1.80–1.84 Å
I ×4; neighbours 3 O at 1.80–1.91 Å
I ×4; neighbours 3 O at 1.78–1.87 Å
I ×4; neighbours 3 O at 1.78–1.84 Å
O ×4; neighbours 1 I at 1.79 Å, 1 K at 2.79 Å
O ×4; neighbours 1 I at 1.80 Å, 1 K at 2.86 Å
O ×4; neighbours 1 I at 1.80 Å, 2 K at 2.75–2.82 Å
O ×4; neighbours 1 I at 1.80 Å, 2 K at 2.72 Å
O ×4; neighbours 1 I at 1.87 Å, 1 K at 2.95 Å
O ×4; neighbours 1 I at 1.93 Å, 1 K at 3.01 Å
O ×4; neighbours 1 I at 1.84 Å, 1 K at 2.88 Å
O ×4; neighbours 1 I at 1.91 Å, 1 K at 2.92 Å
O ×4; neighbours 1 I at 1.83 Å, 2 K at 2.81–2.87 Å
O ×4; neighbours 1 I at 1.80 Å, 2 K at 2.72–2.76 Å
O ×4; neighbours 1 I at 1.80 Å, 2 K at 2.77–2.90 Å
O ×4; neighbours 1 I at 1.80 Å, 2 K at 2.85–2.88 Å
O ×4; neighbours 1 I at 1.78 Å
O ×4; neighbours 1 I at 1.78 Å
O ×4; neighbours 2 I at 1.87–2.24 Å, 1 K at 3.38 Å
O ×4; neighbours 2 I at 1.84–2.39 Å, 1 K at 3.10 Å
O ×4; neighbours 1 I at 1.81 Å, 2 K at 2.69–2.73 Å
O ×4; neighbours 1 I at 1.83 Å, 2 K at 2.65–2.86 Å
Volume 149.4 Å³ per formula unit, formation energy -111 kcal/mol

---

### K3IO
Space group Pm-3m (No. 221), 5 atoms in the conventional cell
Cell: a = 5.256 Å
K ×3; neighbours 2 O at 2.63 Å, 4 I at 3.72 Å
I ×1; neighbours 12 K at 3.72 Å
O ×1; neighbours 6 K at 2.63 Å
Volume 145.2 Å³ per formula unit, formation energy -166 kcal/mol

---

### KIO3
Space group R3 (No. 146), 120 atoms in the conventional cell
Cell: a = 12.495 Å, c = 15.446 Å
K ×9; neighbours 9 O at 2.73–3.42 Å
K ×9; neighbours 9 O at 2.73–3.38 Å
K ×3; neighbours 12 O at 2.92–3.36 Å
K ×3; neighbours 12 O at 2.92–3.36 Å
I ×3; neighbours 3 O at 1.81 Å
I ×3; neighbours 3 O at 1.81 Å
I ×9; neighbours 3 O at 1.80 Å
I ×9; neighbours 3 O at 1.80 Å
O ×9; neighbours 1 I at 1.80 Å, 3 K at 2.73–3.42 Å
O ×9; neighbours 1 I at 1.80 Å, 3 K at 2.73–3.37 Å
O ×9; neighbours 1 I at 1.81 Å, 4 K at 2.89–3.31 Å
O ×9; neighbours 1 I at 1.81 Å, 4 K at 2.89–3.31 Å
O ×9; neighbours 1 I at 1.81 Å, 3 K at 2.78–3.41 Å
O ×9; neighbours 1 I at 1.81 Å, 3 K at 2.79–3.38 Å
O ×9; neighbours 1 I at 1.81 Å, 3 K at 2.76–3.36 Å
O ×9; neighbours 1 I at 1.81 Å, 3 K at 2.76–3.36 Å
Volume 87.0 Å³ per formula unit, formation energy -121 kcal/mol

---

### KIO3
Space group Cm (No. 8), 40 atoms in the conventional cell
Cell: a = 8.803 Å, b = 12.553 Å, c = 7.635 Å, β = 124.64 °
K ×2; neighbours 8 O at 2.68–3.10 Å
K ×4; neighbours 11 O at 2.79–3.50 Å
K ×2; neighbours 9 O at 2.84–3.52 Å
I ×2; neighbours 3 O at 1.80 Å
I ×4; neighbours 3 O at 1.81 Å
I ×2; neighbours 3 O at 1.81 Å
O ×4; neighbours 1 I at 1.81 Å, 4 K at 2.93–3.14 Å
O ×2; neighbours 1 I at 1.80 Å, 3 K at 2.68–3.36 Å
O ×4; neighbours 1 I at 1.81 Å, 4 K at 2.86–3.50 Å
O ×4; neighbours 1 I at 1.81 Å, 3 K at 2.72–3.47 Å
O ×4; neighbours 1 I at 1.81 Å, 2 K at 2.84–2.86 Å
O ×4; neighbours 1 I at 1.81 Å, 3 K at 2.79–3.35 Å
O ×2; neighbours 1 I at 1.81 Å, 4 K at 2.81–3.52 Å
Volume 86.8 Å³ per formula unit, formation energy -121 kcal/mol

---

### K4I2O9
Space group P6_3/mmc (No. 194), 30 atoms in the conventional cell
Cell: a = 6.088 Å, c = 15.618 Å
K ×2; neighbours 6 O at 2.53 Å
K ×2; neighbours 12 O at 2.98–3.06 Å
K ×4; neighbours 9 O at 3.05–3.13 Å
I ×4; neighbours 6 O at 1.79–2.01 Å, 1 I at 2.85 Å
O ×12; neighbours 1 I at 1.79 Å, 4 K at 2.53–3.05 Å
O ×6; neighbours 2 I at 2.01 Å, 4 K at 3.06–3.13 Å
Volume 250.7 Å³ per formula unit, formation energy -397 kcal/mol

---

### K4I2O
Space group I4/mmm (No. 139), 14 atoms in the conventional cell
Cell: a = 5.217 Å, c = 17.304 Å
K ×4; neighbours 2 O at 2.61 Å, 4 I at 3.65 Å
K ×4; neighbours 1 O at 2.57 Å, 5 I at 3.53–3.69 Å
I ×4; neighbours 9 K at 3.53–3.69 Å
O ×2; neighbours 6 K at 2.57–2.61 Å
Volume 235.5 Å³ per formula unit, formation energy -246 kcal/mol